# Relaxed crystal structures (calculated, ±5 kJ/mol per atom)

### Rb2CuErCl6
Space group Fm-3m (No. 225), 40 atoms in the conventional cell
Cell: a = 10.223 Å
Rb ×8 at 0.2500 0.7500 0.2500; neighbours 12 Cl at 3.61 Å
Er ×4 at 0.0000 0.0000 0.0000; neighbours 6 Cl at 2.59 Å
Cu ×4 at 0.0000 0.5000 0.0000; neighbours 6 Cl at 2.53 Å
Cl ×24 at 0.2530 0.0000 0.0000; neighbours 1 Cu at 2.53 Å, 1 Er at 2.59 Å, 4 Rb at 3.61 Å
Volume 267.1 Å³ per formula unit, formation energy −2062 kJ/mol
Same arrangement of atoms: Ba2RhNbO6, Cs2AgTaI6, Ba2InOsO6, Rb2HgSbCl6

### VFe2Si
Space group Fm-3m (No. 225), 16 atoms in the conventional cell
Cell: a = 5.630 Å
V ×4 at 0.0000 0.0000 0.5000; neighbours 8 Fe at 2.44 Å, 6 Si at 2.82 Å
Fe ×8 at 0.7500 0.7500 0.2500; neighbours 4 V at 2.44 Å, 4 Si at 2.44 Å, 6 Fe at 2.82 Å
Si ×4 at 0.5000 0.5000 0.0000; neighbours 8 Fe at 2.44 Å, 6 V at 2.82 Å
Volume 44.6 Å³ per formula unit, formation energy −144 kJ/mol
Same arrangement of atoms: Tb2IrAg, LuAg2Al, MgIr2In, YAu2Ga

### Sr2ZnPb
Space group Fm-3m (No. 225), 16 atoms in the conventional cell
Cell: a = 7.961 Å
Sr ×8 at 0.7500 0.2500 0.7500; neighbours 4 Zn at 3.45 Å, 4 Pb at 3.45 Å, 6 Sr at 3.98 Å
Zn ×4 at 0.0000 0.5000 0.5000; neighbours 8 Sr at 3.45 Å
Pb ×4 at 0.0000 0.5000 0.0000; neighbours 8 Sr at 3.45 Å
Volume 126.1 Å³ per formula unit, formation energy −192 kJ/mol
Same arrangement of atoms: Sr2AuP, Tm2CdTl, LiPm2Rh, Y2RuAl

### LiAlPO5
Space group P-1 (No. 2), 16 atoms in the conventional cell
Cell: a = 5.021 Å, b = 5.140 Å, c = 7.072 Å, α = 106.32 °, β = 108.06 °, γ = 99.81 °
Li ×2 at 0.2793 0.1209 0.6954; neighbours 5 O at 1.95–2.20 Å
Al ×1 at 0.0000 0.5000 0.5000; neighbours 6 O at 1.82–1.93 Å
Al ×1 at 0.0000 0.5000 0.0000; neighbours 6 O at 1.85–1.90 Å
P ×2 at 0.3199 0.1484 0.2592; neighbours 4 O at 1.51–1.55 Å
O ×2 at 0.1167 0.1717 0.3848; neighbours 1 P at 1.55 Å, 1 Al at 1.93 Å, 2 Li at 2.08–2.20 Å
O ×2 at 0.1056 0.4311 0.7587; neighbours 2 Al at 1.89 Å, 1 Li at 1.95 Å
O ×2 at 0.6388 0.2634 0.4169; neighbours 1 P at 1.54 Å, 1 Al at 1.82 Å, 1 Li at 2.07 Å
O ×2 at 0.2602 0.3015 0.1037; neighbours 1 P at 1.51 Å, 1 Al at 1.89 Å
O ×2 at 0.2950 0.8353 0.1511; neighbours 1 P at 1.54 Å, 1 Al at 1.85 Å, 1 Li at 2.01 Å
Volume 79.9 Å³ per formula unit, formation energy −2028 kJ/mol